Crystal structure (computed, ±0.03 eV/atom)

### Ba6Co3Cu6Y3O22
Space group P2/m (No. 10), 40 atoms in the conventional cell
Cell: a = 11.633 Å, b = 3.860 Å, c = 12.143 Å, β = 108.61 °
Ba ×2 at 0.2341 0.5000 0.1846; neighbours 11 O at 2.79–2.98 Å
Ba ×2 at 0.5621 0.5000 0.1860; neighbours 10 O at 2.69–2.96 Å
Ba ×2 at 0.8893 0.5000 0.1853; neighbours 11 O at 2.78–2.97 Å
Y ×2 at 0.3322 0.5000 0.4980; neighbours 8 O at 2.38–2.42 Å
Y ×1 at 0.0000 0.5000 0.5000; neighbours 8 O at 2.39 Å
Co ×2 at 0.3203 0.0000 0.9997; neighbours 5 O at 1.80–1.95 Å
Co ×1 at 0.0000 0.0000 0.0000; neighbours 4 O at 1.79 Å
Cu ×2 at 0.1188 0.0000 0.3568; neighbours 5 O at 1.94–2.32 Å
Cu ×2 at 0.4545 0.0000 0.3607; neighbours 5 O at 1.94–2.38 Å
Cu ×2 at 0.7865 0.0000 0.3614; neighbours 5 O at 1.94–2.38 Å
O ×2 at 0.1252 0.5000 0.3763; neighbours 2 Cu at 1.94 Å, 2 Y at 2.39 Å, 2 Ba at 2.97 Å
O ×2 at 0.4590 0.5000 0.3773; neighbours 2 Cu at 1.94 Å, 2 Y at 2.39–2.42 Å, 2 Ba at 2.90–2.93 Å
O ×2 at 0.7929 0.5000 0.3778; neighbours 2 Cu at 1.94 Å, 2 Y at 2.39–2.41 Å, 2 Ba at 2.90–2.94 Å
O ×2 at 0.2917 0.0000 0.3729; neighbours 2 Cu at 1.95 Å, 2 Y at 2.41 Å, 2 Ba at 2.90 Å
O ×2 at 0.6272 0.0000 0.3811; neighbours 2 Cu at 1.94 Å, 2 Y at 2.38 Å, 2 Ba at 2.96 Å
O ×2 at 0.9580 0.0000 0.3762; neighbours 2 Cu at 1.95 Å, 2 Y at 2.40 Å, 2 Ba at 2.92 Å
O ×2 at 0.0516 0.0000 0.1556; neighbours 1 Co at 1.79 Å, 1 Cu at 2.32 Å, 4 Ba at 2.80 Å
O ×2 at 0.3942 0.0000 0.1544; neighbours 1 Co at 1.80 Å, 1 Cu at 2.38 Å, 4 Ba at 2.69–2.79 Å
O ×2 at 0.7096 0.0000 0.1551; neighbours 1 Co at 1.80 Å, 1 Cu at 2.38 Å, 4 Ba at 2.69–2.78 Å
O ×2 at 0.1542 0.0000 0.0000; neighbours 2 Co at 1.79–1.93 Å, 4 Ba at 2.88 Å
O ×2 at 0.3461 0.5000 0.9997; neighbours 2 Co at 1.95 Å, 4 Ba at 2.79–2.94 Å
Volume 516.8 Å³ per formula unit, formation energy -2.175 eV/atom

---

Crystal structures

BaCoCuYO5
Space group P4mm (No. 99), 9 atoms in the conventional cell
Cell: a = 3.857 Å, c = 7.599 Å
Ba ×1 at 0.5000 0.5000 0.9896; neighbours 12 O at 2.75–3.28 Å
Y ×1 at 0.5000 0.5000 0.4651; neighbours 8 O at 2.35–2.43 Å
Co ×1 at 0.0000 0.0000 0.7124; neighbours 5 O at 1.77–2.00 Å
Cu ×1 at 0.0000 0.0000 0.2513; neighbours 5 O at 1.93–2.32 Å
O ×2 at 0.5000 0.0000 0.6408; neighbours 2 Co at 2.00 Å, 2 Y at 2.35 Å, 2 Ba at 3.28 Å
O ×2 at 0.5000 0.0000 0.2713; neighbours 2 Cu at 1.93 Å, 2 Y at 2.43 Å, 2 Ba at 2.88 Å
O ×1 at 0.0000 0.0000 0.9455; neighbours 1 Co at 1.77 Å, 1 Cu at 2.32 Å, 4 Ba at 2.75 Å
Volume 113.0 Å³ per formula unit, formation energy -2.334 eV/atom
Same arrangement of atoms: BaCuLuFeO5, BaCuYVO5, BaCuTmFeO5, BaCuSmFeO5

Ba2CoCu2YO7
Space group Pmmm (No. 47), 13 atoms in the conventional cell
Cell: a = 3.825 Å, b = 3.876 Å, c = 11.573 Å
Ba ×2 at 0.5000 0.5000 0.6872; neighbours 10 O at 2.75–2.93 Å
Y ×1 at 0.5000 0.5000 0.0000; neighbours 8 O at 2.38–2.40 Å
Co ×1 at 0.0000 0.0000 0.5000; neighbours 4 O at 1.78–1.94 Å
Cu ×2 at 0.0000 0.0000 0.8604; neighbours 5 O at 1.92–2.39 Å
O ×1 at 0.0000 0.5000 0.5000; neighbours 2 Co at 1.94 Å, 4 Ba at 2.89 Å
O ×2 at 0.5000 0.0000 0.8773; neighbours 2 Cu at 1.92 Å, 2 Y at 2.40 Å, 2 Ba at 2.93 Å
O ×2 at 0.0000 0.0000 0.6540; neighbours 1 Co at 1.78 Å, 1 Cu at 2.39 Å, 4 Ba at 2.75 Å
O ×2 at 0.0000 0.5000 0.8773; neighbours 2 Cu at 1.95 Å, 2 Y at 2.38 Å, 2 Ba at 2.91 Å
Volume 171.6 Å³ per formula unit, formation energy -2.204 eV/atom

BaCoCuYO5
Space group P4/nmm (No. 129), 18 atoms in the conventional cell, origin choice 2
Cell: a = 5.467 Å, c = 7.508 Å
Ba ×2 at 0.2500 0.7500 0.0000; neighbours 12 O at 2.73–3.05 Å
Y ×2 at 0.2500 0.7500 0.5000; neighbours 8 O at 2.39 Å
Co ×2 at 0.2500 0.2500 0.7517; neighbours 5 O at 1.78–1.98 Å
Cu ×2 at 0.7500 0.7500 0.7133; neighbours 5 O at 1.96–2.24 Å
O ×8 at 0.4984 0.0016 0.6864; neighbours 1 Cu at 1.96 Å, 1 Co at 1.98 Å, 2 Y at 2.39 Å, 2 Ba at 3.05 Å
O ×2 at 0.7500 0.7500 0.0112; neighbours 1 Co at 1.78 Å, 1 Cu at 2.24 Å, 4 Ba at 2.73 Å
Volume 112.2 Å³ per formula unit, formation energy -2.333 eV/atom
Same arrangement of atoms: BaCoYMnO5

BaCoCu3Se4
Space group P-42m (No. 111), 9 atoms in the conventional cell
Cell: a = 6.108 Å, c = 6.041 Å
Ba ×1 at 0.0000 0.0000 0.5000; neighbours 4 Se at 2.97 Å
Co ×1 at 0.5000 0.5000 0.0000; neighbours 4 Se at 2.30 Å
Cu ×1 at 0.5000 0.5000 0.5000; neighbours 4 Se at 2.54 Å
Cu ×2 at 0.0000 0.5000 0.0000; neighbours 4 Se at 2.55 Å
Se ×4 at 0.7186 0.2814 0.7815; neighbours 1 Co at 2.30 Å, 3 Cu at 2.54 Å, 1 Ba at 2.97 Å
Volume 225.4 Å³ per formula unit, formation energy -0.535 eV/atom

BaCoDy2O5
Space group P2_1/c (No. 14), 36 atoms in the conventional cell
Cell: a = 5.698 Å, b = 12.279 Å, c = 9.048 Å, β = 128.85 °
Ba ×4 at 0.6707 0.9007 0.4228; neighbours 11 O at 2.70–3.27 Å
Dy ×4 at 0.8483 0.9258 0.1005; neighbours 7 O at 2.28–2.39 Å
Dy ×4 at 0.1235 0.7915 0.8794; neighbours 7 O at 2.30–2.37 Å
Co ×4 at 0.4439 0.8477 0.6940; neighbours 5 O at 2.00–2.16 Å
O ×4 at 0.8315 0.3978 0.0757; neighbours 1 Co at 2.00 Å, 2 Dy at 2.31–2.35 Å, 3 Ba at 2.70–2.87 Å
O ×4 at 0.6303 0.7243 0.6437; neighbours 1 Co at 2.06 Å, 3 Dy at 2.33–2.39 Å, 2 Ba at 2.84–3.05 Å
O ×4 at 0.8782 0.2744 0.3665; neighbours 1 Co at 2.16 Å, 3 Dy at 2.31–2.36 Å, 2 Ba at 2.95 Å
O ×4 at 0.3365 0.9330 0.8333; neighbours 1 Co at 2.01 Å, 3 Dy at 2.29–2.35 Å, 2 Ba at 3.07–3.27 Å
O ×4 at 0.1743 0.0627 0.1705; neighbours 1 Co at 2.02 Å, 3 Dy at 2.28–2.38 Å, 2 Ba at 3.01–3.23 Å
Volume 123.2 Å³ per formula unit, formation energy -3.122 eV/atom

BaCoDy2O5
Space group Immm (No. 71), 18 atoms in the conventional cell
Cell: a = 3.741 Å, b = 5.753 Å, c = 11.447 Å
Ba ×2 at 0.0000 0.0000 0.0000; neighbours 10 O at 2.88–2.94 Å
Dy ×4 at 0.5000 0.0000 0.2964; neighbours 7 O at 2.24–2.41 Å
Co ×2 at 0.5000 0.5000 0.0000; neighbours 6 O at 1.87–2.21 Å
O ×8 at 0.5000 0.2580 0.1502; neighbours 1 Co at 2.21 Å, 3 Dy at 2.24–2.41 Å, 2 Ba at 2.94 Å
O ×2 at 0.5000 0.0000 0.5000; neighbours 2 Co at 1.87 Å, 2 Dy at 2.33 Å, 2 Ba at 2.88 Å
Volume 123.2 Å³ per formula unit, formation energy -3.109 eV/atom